Crystal structures (computed, ±5 kJ/mol per atom)

### Mg5Si6
Space group P1 (No. 1), 22 atoms in the conventional cell
Cell: a = 4.000 Å, b = 7.117 Å, c = 14.572 Å, α = 90.85 °, β = 97.88 °, γ = 90.02 °
Mg ×1 at 0.3511 0.9596 0.9526; neighbours 4 Si at 2.59–2.82 Å, 8 Mg at 3.23–3.37 Å
Mg ×1 at 0.1371 0.2342 0.5239; neighbours 3 Si at 2.73–3.10 Å, 8 Mg at 2.94–3.33 Å
Mg ×1 at 0.7083 0.1486 0.6667; neighbours 6 Si at 2.67–2.99 Å, 6 Mg at 2.94–3.19 Å
Mg ×1 at 0.6174 0.8998 0.4857; neighbours 8 Si at 2.87–3.13 Å, 4 Mg at 3.06–3.15 Å
Mg ×1 at 0.9048 0.6473 0.0577; neighbours 8 Si at 2.87–3.10 Å, 2 Mg at 3.36 Å
Mg ×1 at 0.8117 0.2987 0.8737; neighbours 8 Si at 2.76–2.91 Å, 4 Mg at 3.16–3.46 Å
Mg ×1 at 0.6831 0.5623 0.6143; neighbours 6 Si at 2.77–3.02 Å, 6 Mg at 3.04–3.34 Å
Mg ×1 at 0.5724 0.4116 0.3938; neighbours 6 Si at 2.76–3.12 Å, 3 Mg at 3.03–3.34 Å
Mg ×1 at 0.9272 0.1563 0.1015; neighbours 8 Si at 2.74–2.95 Å, 3 Mg at 3.23–3.46 Å
Mg ×1 at 0.7723 0.7873 0.7953; neighbours 6 Si at 2.84–3.04 Å, 4 Mg at 3.04–3.25 Å
Si ×1 at 0.3768 0.3440 0.0038; neighbours 2 Si at 2.36–2.38 Å, 7 Mg at 2.76–3.04 Å
Si ×1 at 0.4613 0.4081 0.1647; neighbours 3 Si at 2.30–2.36 Å, 4 Mg at 2.82–3.07 Å
Si ×1 at 0.0480 0.0866 0.3482; neighbours 3 Si at 2.40–2.47 Å, 5 Mg at 2.73–3.13 Å
Si ×1 at 0.1177 0.6096 0.4839; neighbours 1 Si at 2.36 Å, 7 Mg at 2.74–2.88 Å
Si ×1 at 0.2675 0.0868 0.7852; neighbours 2 Si at 2.49–2.53 Å, 7 Mg at 2.59–2.93 Å
Si ×1 at 0.5000 0.1320 0.2506; neighbours 4 Si at 2.34–2.47 Å, 3 Mg at 2.85–2.95 Å
Si ×1 at 0.0392 0.7494 0.3368; neighbours 4 Si at 2.36–2.42 Å, 2 Mg at 3.10–3.12 Å
Si ×1 at 0.2462 0.4241 0.7419; neighbours 2 Si at 2.49–2.51 Å, 6 Mg at 2.90–2.99 Å
Si ×1 at 0.3224 0.5927 0.8957; neighbours 2 Si at 2.38–2.51 Å, 7 Mg at 2.73–3.10 Å
Si ×1 at 0.4944 0.6858 0.2477; neighbours 4 Si at 2.30–2.42 Å, 1 Mg at 2.89 Å
Si ×1 at 0.4412 0.9004 0.1295; neighbours 2 Si at 2.31–2.38 Å, 5 Mg at 2.59–2.88 Å
Si ×1 at 0.1964 0.8751 0.6432; neighbours 1 Si at 2.53 Å, 9 Mg at 2.81–3.10 Å
Volume 205.4 Å³ per formula unit, formation energy 103 kJ/mol

### AlH15N6F6
Space group P2_12_12_1 (No. 19), 112 atoms in the conventional cell
Cell: a = 8.901 Å, b = 9.100 Å, c = 10.412 Å
Al ×4 at 0.4555 0.0139 0.5473; neighbours 6 F at 1.78–1.83 Å
H ×4 at 0.1899 0.8711 0.8306; neighbours 1 N at 1.03 Å
H ×4 at 0.3369 0.7682 0.8755; neighbours 1 N at 1.03 Å
H ×4 at 0.3183 0.8165 0.7192; neighbours 1 N at 1.04 Å
H ×4 at 0.1202 0.6615 0.7012; neighbours 1 N at 1.02 Å
H ×4 at 0.2523 0.5730 0.7751; neighbours 1 N at 1.02 Å
H ×4 at 0.1958 0.7076 0.3746; neighbours 1 N at 1.03 Å
H ×4 at 0.3175 0.8440 0.3350; neighbours 1 N at 1.03 Å
H ×4 at 0.1565 0.8271 0.2557; neighbours 1 N at 1.03 Å
H ×4 at 0.3381 0.7250 0.1332; neighbours 1 N at 1.02 Å
H ×4 at 0.3969 0.6239 0.2541; neighbours 1 N at 1.02 Å
H ×4 at 0.6880 0.0048 0.9848; neighbours 1 N at 1.03 Å
H ×4 at 0.5528 0.8799 0.0015; neighbours 1 N at 1.03 Å
H ×4 at 0.5495 0.9936 0.8749; neighbours 1 N at 1.03 Å
H ×4 at 0.3829 0.0495 0.0503; neighbours 1 N at 1.02 Å
H ×4 at 0.4989 0.1856 0.0037; neighbours 1 N at 1.02 Å
N ×4 at 0.2614 0.7880 0.8023; neighbours 3 H at 1.03 Å, 1 N at 1.44 Å
N ×4 at 0.1758 0.6550 0.7863; neighbours 2 H at 1.02 Å, 1 N at 1.44 Å
N ×4 at 0.2405 0.7687 0.3005; neighbours 3 H at 1.03 Å, 1 N at 1.44 Å
N ×4 at 0.3037 0.6656 0.2105; neighbours 2 H at 1.02 Å, 1 N at 1.44 Å
N ×4 at 0.5748 0.9853 0.9713; neighbours 3 H at 1.03 Å, 1 N at 1.44 Å
N ×4 at 0.4910 0.0871 0.0496; neighbours 2 H at 1.02 Å, 1 N at 1.44 Å
F ×4 at 0.6414 0.9346 0.5316; neighbours 1 Al at 1.81 Å
F ×4 at 0.4821 0.0352 0.7207; neighbours 1 Al at 1.83 Å
F ×4 at 0.2699 0.0860 0.5602; neighbours 1 Al at 1.78 Å
F ×4 at 0.4298 0.9912 0.3753; neighbours 1 Al at 1.82 Å
F ×4 at 0.3829 0.8302 0.5728; neighbours 1 Al at 1.81 Å
F ×4 at 0.5300 0.1967 0.5248; neighbours 1 Al at 1.81 Å
Volume 210.8 Å³ per formula unit, formation energy -2859 kJ/mol

### Zr4NiCu
Space group I422 (No. 97), 12 atoms in the conventional cell
Cell: a = 6.570 Å, c = 5.145 Å
Zr ×8 at 0.6606 0.1606 0.2500; neighbours 2 Ni at 2.78 Å, 2 Cu at 2.78 Å, 11 Zr at 2.98–3.49 Å
Cu ×2 at 0.5000 0.5000 0.0000; neighbours 2 Ni at 2.57 Å, 8 Zr at 2.78 Å
Ni ×2 at 0.0000 0.0000 0.0000; neighbours 2 Cu at 2.57 Å, 8 Zr at 2.78 Å
Volume 111.0 Å³ per formula unit, formation energy -109 kJ/mol
Same arrangement of atoms: Hf4AlSi, Ta4CoNi, FeCoSn4, Th4PdAg

### MgGdGa
Space group P-62m (No. 189), 9 atoms in the conventional cell
Cell: a = 7.305 Å, c = 4.426 Å
Gd ×3 at 0.4247 0.4247 0.0000; neighbours 5 Ga at 3.10 Å, 6 Mg at 3.28–3.49 Å, 6 Gd at 3.77–4.43 Å
Mg ×3 at 0.2441 0.0000 0.5000; neighbours 4 Ga at 2.82–2.84 Å, 2 Mg at 3.09 Å, 6 Gd at 3.28–3.49 Å
Ga ×1 at 0.0000 0.0000 0.0000; neighbours 6 Mg at 2.84 Å, 3 Gd at 3.10 Å
Ga ×2 at 0.6667 0.3333 0.5000; neighbours 3 Mg at 2.82 Å, 6 Gd at 3.11 Å
Volume 68.2 Å³ per formula unit, formation energy -158 kJ/mol
Same arrangement of atoms: YbMnGe, MgLaTl, TiPdAs, MgHoIn